## Li2CuP3O9 polymorphs (calculated, machine-learned potential, ±2 kcal/mol)

A) P2_12_12_1, 175.7 Å³ per formula unit, energy above the lowest 0.0 kcal/mol; a = 8.004 Å, b = 9.365 Å, c = 9.375 Å
   Li: 4 O at 1.84–2.12 Å
   Cu: 3 O at 1.95–2.26 Å
   P: 4 O at 1.47–1.61 Å
   O: 1 to 2 P at 1.47–1.61 Å, 0 to 2 Li at 1.84–2.12 Å, 0 to 1 Cu at 1.95–2.26 Å
B) P2_12_12_1, 175.1 Å³ per formula unit, energy above the lowest 8.8 kcal/mol; a = 8.183 Å, b = 8.799 Å, c = 9.726 Å
   Li: 5 O at 1.96–2.47 Å
   Cu: 4 O at 2.01–2.30 Å
   P: 4 O at 1.47–1.62 Å
   O: 1 to 2 P at 1.47–1.62 Å, 0 to 2 Li at 1.96–2.47 Å, 0 to 1 Cu at 2.01–2.30 Å

## Crystal structures (±0.03 eV per atom)

### Li3Cu3P2O8
Space group Pm (No. 6), 16 atoms in the conventional cell
Cell: a = 5.004 Å, b = 6.156 Å, c = 5.432 Å, β = 90.55 °
Li ×2 at 0.5075 0.7510 0.6786
Li ×1 at 0.0020 0.0000 0.8408
Cu ×1 at 0.5400 0.5000 0.2132
Cu ×2 at 0.9980 0.7241 0.3308
P ×1 at 0.0077 0.5000 0.8113
P ×1 at 0.4890 0.0000 0.1661
O ×1 at 0.1169 0.5000 0.0766
O ×1 at 0.7011 0.5000 0.8034
O ×2 at 0.1155 0.7091 0.6883
O ×2 at 0.5843 0.8015 0.3183
O ×1 at 0.1833 0.0000 0.1510
O ×1 at 0.6068 0.0000 0.9055
Volume 167.3 Å³ per formula unit, formation energy -32.75 eV per formula unit

---

### Li2CuPO4
Space group P1 (No. 1), 32 atoms in the conventional cell
Cell: a = 5.292 Å, b = 6.166 Å, c = 9.908 Å, α = 89.90 °, β = 89.08 °, γ = 88.94 °
Li ×1 at 0.1563 0.9972 0.2510
Li ×1 at 0.1591 0.0035 0.7518
Li ×1 at 0.3389 0.2462 0.5023
Li ×1 at 0.3174 0.2480 0.9997
Li ×1 at 0.6729 0.2596 0.7529
Li ×1 at 0.6745 0.2477 0.2570
Li ×1 at 0.8521 0.5011 0.5107
Li ×1 at 0.6773 0.7545 0.7556
Cu ×1 at 0.7804 0.5030 0.0082
Cu ×1 at 0.6652 0.7337 0.2638
Cu ×1 at 0.3651 0.7550 0.4960
Cu ×1 at 0.3226 0.7298 0.9951
P ×1 at 0.8248 0.0098 0.9982
P ×1 at 0.8394 0.0098 0.5056
P ×1 at 0.1747 0.4982 0.7446
P ×1 at 0.1695 0.4861 0.2537
O ×1 at 0.8355 0.0057 0.3500
O ×1 at 0.1130 0.0168 0.5553
O ×1 at 0.8230 0.0093 0.8434
O ×1 at 0.0952 0.0127 0.0517
O ×1 at 0.6909 0.2112 0.5569
O ×1 at 0.6708 0.2059 0.0544
O ×1 at 0.3109 0.2957 0.8022
O ×1 at 0.3224 0.2897 0.3059
O ×1 at 0.1639 0.4794 0.0989
O ×1 at 0.8996 0.4778 0.3135
O ×1 at 0.1857 0.4904 0.5894
O ×1 at 0.8950 0.5038 0.7907
O ×1 at 0.2866 0.7040 0.2951
O ×1 at 0.3095 0.7068 0.7896
O ×1 at 0.7182 0.8012 0.5625
O ×1 at 0.6896 0.8065 0.0516
Volume 80.8 Å³ per formula unit, formation energy -18.13 eV per formula unit

---

### LiCuP4O12
Space group P2_12_12_1 (No. 19), 72 atoms in the conventional cell
Cell: a = 8.938 Å, b = 9.161 Å, c = 9.933 Å
Li ×4 at 0.3613 0.2525 0.3432
Cu ×4 at 0.9946 0.7345 0.2048
P ×4 at 0.1958 0.4532 0.1164
P ×4 at 0.7013 0.5406 0.6081
P ×4 at 0.9987 0.5157 0.4855
P ×4 at 0.9977 0.9334 0.6153
O ×4 at 0.4747 0.4100 0.3723
O ×4 at 0.6349 0.9464 0.4205
O ×4 at 0.5093 0.6462 0.9604
O ×4 at 0.3240 0.6433 0.7385
O ×4 at 0.8487 0.4033 0.9667
O ×4 at 0.6465 0.6362 0.7179
O ×4 at 0.4931 0.8838 0.6303
O ×4 at 0.6217 0.1281 0.0055
O ×4 at 0.6711 0.3789 0.6253
O ×4 at 0.6499 0.8912 0.8702
O ×4 at 0.3753 0.9435 0.4059
O ×4 at 0.0003 0.8333 0.7294
Volume 203.3 Å³ per formula unit, formation energy -38.01 eV per formula unit

---

### LiCuPO4
Space group P1 (No. 1), 28 atoms in the conventional cell
Cell: a = 5.353 Å, b = 6.212 Å, c = 9.354 Å, α = 93.19 °, β = 98.57 °, γ = 93.38 °
Li ×1 at 0.3901 0.0561 0.7584
Li ×1 at 0.6344 0.4413 0.8087
Li ×1 at 0.8135 0.0589 0.3373
Li ×1 at 0.1899 0.4537 0.6209
Cu ×1 at 0.6753 0.6935 0.0742
Cu ×1 at 0.2313 0.9823 0.1323
Cu ×1 at 0.3952 0.4390 0.2480
Cu ×1 at 0.8710 0.8412 0.5724
P ×1 at 0.6989 0.3196 0.5483
P ×1 at 0.1741 0.6807 0.9340
P ×1 at 0.7772 0.2000 0.0532
P ×1 at 0.3006 0.7999 0.4312
O ×1 at 0.2133 0.5622 0.3865
O ×1 at 0.8920 0.6281 0.9353
O ×1 at 0.8369 0.5403 0.6084
O ×1 at 0.6266 0.3040 0.3833
O ×1 at 0.5833 0.8385 0.4220
O ×1 at 0.0626 0.2420 0.1117
O ×1 at 0.1530 0.9501 0.3275
O ×1 at 0.6391 0.3931 0.1127
O ×1 at 0.9009 0.1531 0.5808
O ×1 at 0.7085 0.1700 0.8926
O ×1 at 0.2958 0.5339 0.8377
O ×1 at 0.6830 0.9989 0.1292
O ×1 at 0.2446 0.8393 0.5872
O ×1 at 0.3112 0.6763 0.1009
O ×1 at 0.2215 0.9226 0.9153
O ×1 at 0.4755 0.2836 0.6278
Volume 76.6 Å³ per formula unit, formation energy -14.48 eV per formula unit